Crystal structures (computed, machine-learned potential, ±1.2 kcal/mol per atom)

### CaCo4S8
Space group R-3m (No. 166), 39 atoms in the conventional cell
Cell: a = 6.926 Å, c = 16.245 Å
Ca ×3; neighbours 6 S at 2.63 Å
Co ×3; neighbours 6 S at 2.21 Å
Co ×9; neighbours 6 S at 2.29 Å
S ×18; neighbours 3 Co at 2.21–2.29 Å, 1 Ca at 2.63 Å
S ×6; neighbours 3 Co at 2.29 Å
Volume 224.9 Å³ per formula unit, formation energy -181 kcal/mol
Same arrangement of atoms: CaCr4S8, MgFe4S8, MgTi4O8, CaNi4S8

### CaCo2S5
Space group Pmmn (No. 59), 16 atoms in the conventional cell
Cell: a = 3.755 Å, b = 13.096 Å, c = 6.812 Å
Ca ×2; neighbours 8 S at 2.72–3.13 Å
Co ×4; neighbours 5 S at 2.19–2.27 Å
S ×2; neighbours 2 Co at 2.20 Å, 2 Ca at 2.72 Å
S ×4; neighbours 3 Co at 2.22–2.27 Å, 1 Ca at 3.13 Å
S ×4; neighbours 1 S at 2.12 Å, 1 Co at 2.19 Å, 2 Ca at 2.82 Å
Volume 167.5 Å³ per formula unit, formation energy -125 kcal/mol

### CaCo2Si2
Space group I4/mmm (No. 139), 10 atoms in the conventional cell
Cell: a = 3.899 Å, c = 9.881 Å
Ca ×2; neighbours 8 Si at 3.04 Å, 8 Co at 3.15 Å, 4 Ca at 3.90 Å
Co ×4; neighbours 4 Si at 2.28 Å, 4 Co at 2.76 Å, 4 Ca at 3.15 Å
Si ×4; neighbours 4 Co at 2.28 Å, 1 Si at 2.57 Å, 4 Ca at 3.04 Å
Volume 75.1 Å³ per formula unit, formation energy -66 kcal/mol
Same arrangement of atoms: BaMn2Ge2, ZrNi2Si2, GdMn2Si2, SmMn2Si2